Crystal structures (computed, machine-learned potential, ±0.03 eV/atom)

### MgMn5O8
Space group P1 (No. 1), 14 atoms in the conventional cell
Cell: a = 5.271 Å, b = 5.729 Å, c = 6.089 Å, α = 116.27 °, β = 105.16 °, γ = 90.66 °
Mg ×1 at 0.4844 0.2069 0.4511; neighbours 6 O at 2.02–2.15 Å
Mn ×1 at 0.0071 0.4926 0.5251; neighbours 6 O at 1.87–2.26 Å
Mn ×1 at 0.7237 0.9949 0.0163; neighbours 6 O at 2.10–2.38 Å, 1 Mn at 2.73 Å
Mn ×1 at 0.4964 0.7297 0.4979; neighbours 6 O at 1.87–2.16 Å, 1 Mn at 2.73 Å
Mn ×1 at 0.5136 0.4742 0.9846; neighbours 4 O at 1.88–1.94 Å
Mn ×1 at 0.0136 0.0008 0.5316; neighbours 6 O at 1.87–2.35 Å
O ×1 at 0.4377 0.1180 0.7369; neighbours 4 Mn at 1.88–2.33 Å, 1 Mg at 2.09 Å
O ×1 at 0.1268 0.6642 0.3507; neighbours 3 Mn at 1.87–1.94 Å
O ×1 at 0.8697 0.8248 0.6937; neighbours 4 Mn at 1.94–2.12 Å
O ×1 at 0.5956 0.3632 0.2431; neighbours 4 Mn at 1.90–2.26 Å, 1 Mg at 2.03 Å
O ×1 at 0.4397 0.5889 0.7270; neighbours 4 Mn at 1.91–2.38 Å, 1 Mg at 2.15 Å
O ×1 at 0.0831 0.1449 0.3155; neighbours 3 Mn at 1.94–2.10 Å, 1 Mg at 2.02 Å
O ×1 at 0.8887 0.3210 0.6873; neighbours 2 Mn at 1.87 Å, 1 Mg at 2.14 Å
O ×1 at 0.5804 0.8362 0.2496; neighbours 4 Mn at 1.94–2.35 Å, 1 Mg at 2.08 Å
Volume 157.4 Å³ per formula unit, formation energy −2.106 eV/atom

---

### MgMn2O4
Space group Cm (No. 8), 140 atoms in the conventional cell
Cell: a = 45.569 Å, b = 5.742 Å, c = 5.759 Å, β = 97.04 °
Mg ×2 at 0.9007 0.5000 0.3987; neighbours 4 O at 1.97 Å
Mg ×2 at 0.9515 0.5000 0.9507; neighbours 4 O at 1.97 Å
Mg ×2 at 0.8502 0.0000 0.3495; neighbours 4 O at 1.98 Å
Mg ×2 at 0.6986 0.5000 0.1997; neighbours 4 O at 1.97 Å
Mg ×2 at 0.7490 0.5000 0.7514; neighbours 4 O at 1.98 Å
Mg ×2 at 0.6465 0.0000 0.1570; neighbours 4 O at 1.99 Å
Mg ×2 at 0.7995 0.0000 0.8007; neighbours 4 O at 1.98 Å
Mg ×2 at 0.5497 0.5000 0.5597; neighbours 4 O at 1.92–1.99 Å
Mg ×2 at 0.6240 0.5000 0.8784; neighbours 6 O at 1.99–2.14 Å
Mg ×2 at 0.5263 0.0000 0.2738; neighbours 6 O at 1.99–2.13 Å
Mn ×4 at 0.9773 0.7491 0.4729; neighbours 6 O at 1.93–2.29 Å
Mn ×4 at 0.8755 0.2500 0.8740; neighbours 6 O at 1.93–2.26 Å
Mn ×2 at 0.9261 0.0000 0.6721; neighbours 6 O at 1.93–2.26 Å
Mn ×2 at 0.9261 0.0000 0.1729; neighbours 6 O at 1.93–2.26 Å
Mn ×4 at 0.7743 0.7502 0.2762; neighbours 6 O at 1.93–2.26 Å
Mn ×2 at 0.8249 0.5000 0.0751; neighbours 6 O at 1.93–2.26 Å
Mn ×2 at 0.8249 0.5000 0.5751; neighbours 6 O at 1.93–2.25 Å
Mn ×4 at 0.6728 0.2500 0.6779; neighbours 6 O at 1.94–2.27 Å
Mn ×2 at 0.6005 0.0000 0.5891; neighbours 4 O at 1.95–2.02 Å
Mn ×2 at 0.7235 0.0000 0.4775; neighbours 6 O at 1.93–2.27 Å
Mn ×2 at 0.7236 0.0000 0.9774; neighbours 6 O at 1.93–2.28 Å
Mn ×4 at 0.5752 0.7494 0.0749; neighbours 6 O at 1.90–1.94 Å
Mn ×2 at 0.5033 0.5000 0.9935; neighbours 4 O at 2.03 Å
Mn ×2 at 0.6232 0.5000 0.3802; neighbours 6 O at 1.88–2.26 Å
Mn ×2 at 0.5274 0.0000 0.7659; neighbours 6 O at 1.88–2.26 Å
O ×2 at 0.9774 0.5000 0.7003; neighbours 3 Mn at 1.94–2.26 Å, 1 Mg at 1.97 Å
O ×2 at 0.9791 0.5000 0.2453; neighbours 2 Mn at 1.95 Å, 2 Mg at 1.99–2.13 Å
O ×4 at 0.9252 0.2244 0.9221; neighbours 3 Mn at 1.93–2.25 Å, 1 Mg at 1.98 Å
O ×4 at 0.9268 0.2246 0.4225; neighbours 3 Mn at 1.93–2.29 Å, 1 Mg at 1.97 Å
O ×2 at 0.8762 0.0000 0.0987; neighbours 3 Mn at 1.93–2.26 Å, 1 Mg at 1.98 Å
O ×2 at 0.8762 0.0000 0.6506; neighbours 3 Mn at 1.93–2.26 Å, 1 Mg at 1.98 Å
O ×2 at 0.9757 0.0000 0.2476; neighbours 4 Mn at 1.93–2.25 Å
O ×2 at 0.9747 0.0000 0.6932; neighbours 4 Mn at 1.93–2.20 Å
O ×4 at 0.8241 0.7242 0.3244; neighbours 3 Mn at 1.93–2.26 Å, 1 Mg at 1.98 Å
O ×4 at 0.8256 0.7242 0.8259; neighbours 3 Mn at 1.93–2.26 Å, 1 Mg at 1.98 Å
O ×2 at 0.7751 0.5000 0.5012; neighbours 3 Mn at 1.93–2.25 Å, 1 Mg at 1.98 Å
O ×2 at 0.7751 0.5000 0.0528; neighbours 3 Mn at 1.93–2.26 Å, 1 Mg at 1.98 Å
O ×2 at 0.8746 0.5000 0.6491; neighbours 3 Mn at 1.93–2.25 Å, 1 Mg at 1.98 Å
O ×2 at 0.8746 0.5000 0.0973; neighbours 3 Mn at 1.93–2.26 Å, 1 Mg at 1.98 Å
O ×4 at 0.7229 0.2241 0.7276; neighbours 3 Mn at 1.93–2.27 Å, 1 Mg at 1.98 Å
O ×4 at 0.7247 0.2242 0.2281; neighbours 3 Mn at 1.93–2.25 Å, 1 Mg at 1.98 Å
O ×2 at 0.6733 0.0000 0.9051; neighbours 3 Mn at 1.94–2.28 Å, 1 Mg at 2.01 Å
O ×2 at 0.6744 0.0000 0.4532; neighbours 3 Mn at 1.94–2.22 Å, 1 Mg at 2.00 Å
O ×2 at 0.7736 0.0000 0.0515; neighbours 3 Mn at 1.93–2.27 Å, 1 Mg at 1.98 Å
O ×2 at 0.7736 0.0000 0.4996; neighbours 3 Mn at 1.93–2.27 Å, 1 Mg at 1.98 Å
O ×4 at 0.6181 0.7352 0.1339; neighbours 2 Mn at 1.94 Å, 2 Mg at 1.99–2.04 Å
O ×4 at 0.6259 0.7251 0.6178; neighbours 3 Mn at 1.88–2.13 Å, 1 Mg at 1.99 Å
O ×2 at 0.5738 0.5000 0.2932; neighbours 3 Mn at 1.91–2.25 Å, 1 Mg at 1.99 Å
O ×2 at 0.5772 0.5000 0.8561; neighbours 2 Mn at 1.92 Å, 2 Mg at 1.99–2.12 Å
O ×2 at 0.6731 0.5000 0.4512; neighbours 3 Mn at 1.94–2.26 Å, 1 Mg at 1.97 Å
O ×2 at 0.6712 0.5000 0.9050; neighbours 2 Mn at 1.95 Å, 2 Mg at 1.98–2.14 Å
O ×4 at 0.5250 0.2294 0.5322; neighbours 2 Mn at 1.88–2.16 Å, 2 Mg at 1.92–1.99 Å
O ×4 at 0.5327 0.2319 0.0155; neighbours 3 Mn at 1.93–2.04 Å, 1 Mg at 2.04 Å
O ×2 at 0.5763 0.0000 0.8598; neighbours 4 Mn at 1.90–2.23 Å
O ×2 at 0.5727 0.0000 0.2890; neighbours 3 Mn at 1.91–2.01 Å, 1 Mg at 2.11 Å
Volume 74.8 Å³ per formula unit, formation energy −2.361 eV/atom

---

### MgMn2O4
Space group P-1 (No. 2), 14 atoms in the conventional cell
Cell: a = 5.699 Å, b = 5.966 Å, c = 5.968 Å, α = 118.71 °, β = 117.86 °, γ = 90.86 °
Mg ×1 at 0.0000 0.0000 0.0000; neighbours 6 O at 2.03–2.17 Å
Mg ×1 at 0.0000 0.5000 0.5000; neighbours 6 O at 2.09–2.18 Å
Mn ×1 at 0.5000 0.0000 0.0000; neighbours 6 O at 1.89–2.21 Å
Mn ×1 at 0.5000 0.0000 0.5000; neighbours 6 O at 1.93–2.33 Å
Mn ×1 at 0.0000 0.0000 0.5000; neighbours 6 O at 1.90 Å
Mn ×1 at 0.5000 0.5000 0.0000; neighbours 6 O at 2.12–2.25 Å
O ×2 at 0.7691 0.8077 0.0675; neighbours 3 Mn at 1.91–2.12 Å, 1 Mg at 2.03 Å
O ×2 at 0.2504 0.7604 0.9718; neighbours 3 Mn at 1.89–2.33 Å, 2 Mg at 2.04–2.09 Å
O ×2 at 0.7559 0.2141 0.4998; neighbours 3 Mn at 1.90–2.21 Å, 1 Mg at 2.18 Å
O ×2 at 0.2407 0.2187 0.4910; neighbours 3 Mn at 1.92–2.25 Å, 2 Mg at 2.17 Å
Volume 74.8 Å³ per formula unit, formation energy −2.273 eV/atom

---

### MgMn2O4
Space group P2/c (No. 13), 28 atoms in the conventional cell
Cell: a = 5.825 Å, b = 5.046 Å, c = 11.425 Å, β = 116.61 °
Mg ×2 at 0.5000 0.1589 0.2500; neighbours 6 O at 2.09–2.25 Å
Mg ×2 at 0.0000 0.4898 0.7500; neighbours 6 O at 2.10–2.26 Å
Mn ×4 at 0.7341 0.4856 0.9804; neighbours 6 O at 1.87–2.38 Å
Mn ×2 at 0.0000 0.0000 0.0000; neighbours 6 O at 1.95–2.21 Å
Mn ×2 at 0.5000 0.0000 0.0000; neighbours 6 O at 1.92–2.17 Å
O ×4 at 0.6554 0.1379 0.8956; neighbours 3 Mn at 1.92–1.96 Å, 1 Mg at 2.12 Å
O ×4 at 0.8594 0.7858 0.0947; neighbours 3 Mn at 1.92–2.17 Å, 1 Mg at 2.11 Å
O ×4 at 0.1530 0.3461 0.1307; neighbours 3 Mn at 1.87–2.38 Å, 2 Mg at 2.09 Å
O ×4 at 0.3684 0.6836 0.8940; neighbours 3 Mn at 1.94–2.15 Å, 2 Mg at 2.25 Å
Volume 75.1 Å³ per formula unit, formation energy −2.246 eV/atom

---

### MgMn4O6
Space group P-1 (No. 2), 11 atoms in the conventional cell
Cell: a = 5.088 Å, b = 5.213 Å, c = 5.686 Å, α = 89.05 °, β = 64.09 °, γ = 62.94 °
Mg ×1 at 0.0000 0.5000 0.5000; neighbours 6 O at 2.03–2.08 Å
Mn ×2 at 0.2698 0.8699 0.6215; neighbours 6 O at 2.04–2.63 Å
Mn ×2 at 0.3645 0.3135 0.9706; neighbours 6 O at 1.90–2.50 Å
O ×2 at 0.4523 0.4560 0.2329; neighbours 4 Mn at 1.92–2.63 Å, 1 Mg at 2.03 Å
O ×2 at 0.2159 0.2702 0.7279; neighbours 4 Mn at 1.90–2.50 Å, 1 Mg at 2.08 Å
O ×2 at 0.8186 0.8845 0.7623; neighbours 4 Mn at 1.96–2.62 Å, 1 Mg at 2.08 Å
Volume 117.6 Å³ per formula unit, formation energy −2.193 eV/atom

---

### MgMn2O4
Space group P2_1/c (No. 14), 28 atoms in the conventional cell
Cell: a = 5.578 Å, b = 10.656 Å, c = 5.641 Å, β = 118.64 °
Mg ×4 at 0.1607 0.1135 0.5417; neighbours 6 O at 2.06–2.20 Å
Mn ×4 at 0.4300 0.1432 0.0929; neighbours 5 O at 1.90–2.08 Å
Mn ×4 at 0.8787 0.1207 0.9924; neighbours 6 O at 1.88–2.51 Å
O ×4 at 0.0698 0.2076 0.8370; neighbours 3 Mn at 1.91–2.51 Å, 2 Mg at 2.16–2.20 Å
O ×4 at 0.5263 0.1916 0.8171; neighbours 3 Mn at 1.88–2.08 Å, 1 Mg at 2.06 Å
O ×4 at 0.7703 0.0547 0.2538; neighbours 2 Mn at 1.91–1.97 Å, 2 Mg at 2.07–2.09 Å
O ×4 at 0.2314 0.0528 0.2335; neighbours 3 Mn at 1.90–2.16 Å, 1 Mg at 2.06 Å
Volume 73.6 Å³ per formula unit, formation energy −2.321 eV/atom

---

### MgMn4O8
Space group R-3m (No. 166), 39 atoms in the conventional cell
Cell: a = 5.763 Å, c = 15.252 Å
Mg ×3 at 0.0000 0.0000 0.0000; neighbours 6 O at 2.04 Å
Mn ×3 at 0.6667 0.3333 0.8333; neighbours 6 O at 2.18 Å
Mn ×9 at 0.3333 0.1667 0.6667; neighbours 6 O at 1.90–1.93 Å
O ×18 at 0.3562 0.1781 0.9339; neighbours 3 Mn at 1.90–2.18 Å, 1 Mg at 2.04 Å
O ×6 at 0.0000 0.0000 0.7308; neighbours 3 Mn at 1.93 Å
Volume 146.2 Å³ per formula unit, formation energy −2.079 eV/atom

---

### MgMn4O8
Space group P1 (No. 1), 13 atoms in the conventional cell
Cell: a = 2.924 Å, b = 6.962 Å, c = 7.157 Å, α = 81.40 °, β = 78.75 °, γ = 82.01 °
Mg ×1 at 0.6563 0.8672 0.8411; neighbours 5 O at 2.00–2.13 Å
Mn ×1 at 0.1070 0.5227 0.1945; neighbours 6 O at 1.83–1.95 Å
Mn ×1 at 0.3574 0.8300 0.4722; neighbours 6 O at 1.86–1.97 Å
Mn ×1 at 0.6281 0.1988 0.5321; neighbours 6 O at 1.83–2.31 Å
Mn ×1 at 0.8812 0.4802 0.8270; neighbours 6 O at 1.83–2.42 Å
O ×1 at 0.5011 0.3258 0.7582; neighbours 3 Mn at 1.83–1.99 Å
O ×1 at 0.0932 0.3497 0.4147; neighbours 3 Mn at 1.83–2.01 Å
O ×1 at 0.8403 0.6947 0.6103; neighbours 3 Mn at 1.92–2.00 Å, 1 Mg at 2.13 Å
O ×1 at 0.5159 0.6771 0.2717; neighbours 3 Mn at 1.86–1.93 Å
O ×1 at 0.7042 0.3869 0.0972; neighbours 3 Mn at 1.90–1.94 Å
O ×1 at 0.8497 0.9858 0.3665; neighbours 3 Mn at 1.89–2.00 Å
O ×1 at 0.1575 0.6760 0.9414; neighbours 3 Mn at 1.95–2.42 Å, 2 Mg at 2.00–2.06 Å
O ×1 at 0.2082 0.0052 0.6729; neighbours 3 Mn at 1.97–2.31 Å, 2 Mg at 2.00–2.07 Å
Volume 140.4 Å³ per formula unit, formation energy −2.012 eV/atom